Relaxed crystal structure (computed, machine-learned potential, ±0.03 eV per atom)

### EuDyTi2O7
Space group Imma (No. 74), 44 atoms in the conventional cell
Cell: a = 7.143 Å, b = 7.158 Å, c = 10.116 Å
Eu ×4; neighbours 8 O at 2.21–2.50 Å
Dy ×4; neighbours 8 O at 2.17–2.49 Å
Ti ×4; neighbours 6 O at 1.95 Å
Ti ×4; neighbours 6 O at 1.96 Å
O ×4; neighbours 2 Ti at 1.95 Å, 2 Dy at 2.49 Å
O ×4; neighbours 2 Ti at 1.96 Å, 2 Eu at 2.49 Å
O ×16; neighbours 2 Ti at 1.96 Å, 1 Dy at 2.48 Å, 1 Eu at 2.50 Å
O ×4; neighbours 2 Dy at 2.17 Å, 2 Eu at 2.21 Å
Volume 129.3 Å³ per formula unit, formation energy -39.02 eV per formula unit